Crystal structures (computed, ±0.05 eV per atom)

Sc2SiO5
Space group C2/c (No. 15), 64 atoms in the conventional cell
Cell: a = 13.636 Å, b = 6.400 Å, c = 9.942 Å, β = 121.13 °
Sc ×8 at 0.0450 0.2554 0.9863; neighbours 6 O at 2.00–2.31 Å
Sc ×8 at 0.8591 0.6166 0.6561; neighbours 6 O at 2.03–2.20 Å
Si ×8 at 0.6813 0.5968 0.8088; neighbours 4 O at 1.61 Å
O ×8 at 0.1291 0.2945 0.8542; neighbours 1 Si at 1.63 Å, 2 Sc at 2.07–2.16 Å
O ×8 at 0.9864 0.5940 0.6076; neighbours 4 Sc at 2.00–2.31 Å
O ×8 at 0.7981 0.6552 0.8125; neighbours 1 Si at 1.62 Å, 2 Sc at 2.12 Å
O ×8 at 0.7976 0.9159 0.5660; neighbours 1 Si at 1.61 Å, 2 Sc at 2.10–2.15 Å
O ×8 at 0.5815 0.5273 0.6343; neighbours 1 Si at 1.62 Å, 2 Sc at 2.10–2.22 Å
Volume 92.8 Å³ per formula unit, formation energy −29.60 eV per formula unit

YMoO3
Space group Cmc2_1 (No. 36), 60 atoms in the conventional cell
Cell: a = 10.571 Å, b = 6.181 Å, c = 11.699 Å
Y ×8 at 0.1709 0.5149 0.2289; neighbours 7 O at 2.23–2.41 Å
Y ×4 at 0.0000 0.9930 0.7782; neighbours 7 O at 2.23–2.42 Å
Mo ×8 at 0.8841 0.7832 0.5012; neighbours 5 O at 2.01–2.43 Å, 2 Mo at 2.45–2.52 Å
Mo ×4 at 0.0000 0.5721 0.9937; neighbours 5 O at 1.89–2.34 Å, 2 Mo at 2.52 Å
O ×8 at 0.1859 0.5231 0.0288; neighbours 3 Mo at 2.03–2.43 Å, 1 Y at 2.35 Å
O ×4 at 0.0000 0.9481 0.9735; neighbours 3 Mo at 2.09–2.34 Å, 1 Y at 2.30 Å
O ×8 at 0.1737 0.1812 0.8384; neighbours 1 Mo at 2.01 Å, 3 Y at 2.27–2.41 Å
O ×4 at 0.0000 0.3790 0.3340; neighbours 1 Mo at 1.89 Å, 3 Y at 2.34–2.39 Å
O ×8 at 0.1440 0.1705 0.1696; neighbours 1 Mo at 2.01 Å, 3 Y at 2.23–2.29 Å
O ×4 at 0.0000 0.3163 0.6619; neighbours 1 Mo at 2.08 Å, 3 Y at 2.23–2.42 Å
Volume 63.7 Å³ per formula unit, formation energy −14.24 eV per formula unit

MgLa2Al
Space group Fm-3m (No. 225), 16 atoms in the conventional cell
Cell: a = 7.701 Å
La ×8 at 0.2500 0.7500 0.7500; neighbours 4 Mg at 3.33 Å, 4 Al at 3.33 Å, 6 La at 3.85 Å
Mg ×4 at 0.5000 0.0000 0.5000; neighbours 8 La at 3.33 Å
Al ×4 at 0.5000 0.5000 0.5000; neighbours 8 La at 3.33 Å
Volume 114.2 Å³ per formula unit, formation energy −1.16 eV per formula unit
Same arrangement of atoms: Ce2CdIn, Sr2CdTl, Yb2CdSn, Ca2HgIn

CuLaCrO6
Space group P1 (No. 1), 9 atoms in the conventional cell
Cell: a = 4.438 Å, b = 4.606 Å, c = 6.989 Å, α = 87.89 °, β = 76.08 °, γ = 73.81 °
La ×1 at 0.8035 0.0580 0.7640; neighbours 7 O at 2.37–2.77 Å
Cr ×1 at 0.4959 0.0983 0.3233; neighbours 4 O at 1.63–1.68 Å
Cu ×1 at 0.0148 0.4765 0.0339; neighbours 4 O at 1.78–1.91 Å
O ×1 at 0.7860 0.5563 0.8505; neighbours 1 Cu at 1.79 Å, 2 La at 2.37 Å
O ×1 at 0.2931 0.9035 0.4737; neighbours 1 Cr at 1.63 Å, 1 La at 2.54 Å
O ×1 at 0.6697 0.2602 0.4528; neighbours 1 Cr at 1.64 Å, 1 La at 2.47 Å
O ×1 at 0.7816 0.8713 0.1469; neighbours 1 Cr at 1.68 Å, 1 Cu at 1.91 Å, 1 La at 2.77 Å
O ×1 at 0.2366 0.1395 0.8902; neighbours 1 Cu at 1.78 Å, 2 La at 2.38–2.42 Å
O ×1 at 0.2606 0.3761 0.2233; neighbours 1 Cr at 1.66 Å, 1 Cu at 1.88 Å
Volume 133.1 Å³ per formula unit, formation energy −16.80 eV per formula unit